Relaxed crystal structures (calculated, ±1.5 kcal/mol per atom)

Tm2IrNi
Space group Fm-3m (No. 225), 16 atoms in the conventional cell
Cell: a = 6.668 Å
Tm ×8 at 0.2500 0.2500 0.2500
Ni ×4 at 0.0000 0.0000 0.0000
Ir ×4 at 0.5000 0.0000 0.0000
Volume 74.1 Å³ per formula unit, formation energy -64 kcal/mol

IrNiZn2
Space group Fm-3m (No. 225), 16 atoms in the conventional cell
Cell: a = 5.892 Å
Zn ×8 at 0.2500 0.7500 0.7500
Ni ×4 at 0.0000 0.0000 0.0000
Ir ×4 at 0.0000 0.5000 0.0000
Volume 51.1 Å³ per formula unit, formation energy -23 kcal/mol

NpIr2
Space group Fd-3m (No. 227), 24 atoms in the conventional cell, origin choice 2
Cell: a = 7.495 Å
Np ×8 at 0.8750 0.3750 0.3750
Ir ×16 at 0.5000 0.0000 0.0000
Volume 52.6 Å³ per formula unit, formation energy -41 kcal/mol